## Crystal structures (computed, ±1.2 kcal/mol per atom)

Rb6V6P6O31
Space group P1 (No. 1), 98 atoms in the conventional cell
Cell: a = 7.022 Å, b = 13.455 Å, c = 14.348 Å, α = 89.75 °, β = 89.94 °, γ = 89.43 °
Rb: neighbours 9 to 13 O at 2.78–3.76 Å
V: neighbours 5 to 6 O at 1.60–2.60 Å
P: neighbours 4 O at 1.49–1.63 Å
O: neighbours 0 to 2 P at 1.49–1.63 Å, 0 to 2 V at 1.60–2.60 Å, 1 to 3 Rb at 2.78–3.76 Å
Volume 677.7 Å³ per formula unit, formation energy -2925 kcal/mol

---

BaBe13
Space group Fm-3c (No. 226), 112 atoms in the conventional cell
Cell: a = 10.583 Å
Ba ×8 at 0.2500 0.2500 0.2500; neighbours 24 Be at 3.15 Å, 6 Ba at 5.29 Å
Be ×96 at 0.1078 0.1745 0.0000; neighbours 8 Be at 2.17–2.28 Å, 2 Ba at 3.15 Å
Be ×8 at 0.5000 0.0000 0.5000; neighbours 12 Be at 2.17 Å
Volume 148.2 Å³ per formula unit, formation energy 5 kcal/mol

---

RuH18C6N3S3ClO3
Space group P2_1/c (No. 14), 140 atoms in the conventional cell
Cell: a = 8.073 Å, b = 11.598 Å, c = 16.761 Å, β = 118.50 °
H ×4 at 0.2026 0.0350 0.2037; neighbours 1 C at 1.08 Å
H ×4 at 0.0736 0.9632 0.2506; neighbours 1 C at 1.09 Å
H ×4 at 0.9480 0.0328 0.1435; neighbours 1 C at 1.09 Å
H ×4 at 0.7483 0.1216 0.1996; neighbours 1 C at 1.09 Å
H ×4 at 0.8783 0.0689 0.3132; neighbours 1 C at 1.09 Å
H ×4 at 0.8268 0.2199 0.2948; neighbours 1 C at 1.09 Å
H ×4 at 0.9724 0.1024 0.4689; neighbours 1 C at 1.09 Å
H ×4 at 0.2064 0.0879 0.5610; neighbours 1 C at 1.09 Å
H ×4 at 0.0467 0.1920 0.5673; neighbours 1 C at 1.09 Å
H ×4 at 0.2429 0.3638 0.6005; neighbours 1 C at 1.09 Å
H ×4 at 0.4329 0.2685 0.6176; neighbours 1 C at 1.09 Å
H ×4 at 0.3934 0.3970 0.5516; neighbours 1 C at 1.09 Å
H ×4 at 0.6955 0.3510 0.5351; neighbours 1 C at 1.09 Å
H ×4 at 0.7451 0.2716 0.4573; neighbours 1 C at 1.09 Å
H ×4 at 0.7410 0.4256 0.4538; neighbours 1 C at 1.09 Å
H ×4 at 0.5079 0.4419 0.2872; neighbours 1 C at 1.09 Å
H ×4 at 0.5291 0.2875 0.2815; neighbours 1 C at 1.09 Å
H ×4 at 0.3008 0.3534 0.2317; neighbours 1 C at 1.09 Å
Ru ×4 at 0.3245 0.1714 0.4046; neighbours 2 N at 2.14 Å, 3 S at 2.26–2.27 Å, 1 Cl at 2.43 Å
C ×4 at 0.0740 0.0355 0.2093; neighbours 3 H at 1.08 Å, 1 S at 1.78 Å
C ×4 at 0.8568 0.1418 0.2682; neighbours 3 H at 1.09 Å, 1 S at 1.78 Å
C ×4 at 0.0906 0.1476 0.5231; neighbours 3 H at 1.09 Å, 1 S at 1.78 Å
C ×4 at 0.3278 0.3289 0.5715; neighbours 3 H at 1.09 Å, 1 S at 1.78 Å
C ×4 at 0.6813 0.3488 0.4674; neighbours 3 H at 1.09 Å, 1 S at 1.78 Å
C ×4 at 0.4456 0.3582 0.2861; neighbours 3 H at 1.09 Å, 1 S at 1.78 Å
S ×4 at 0.0698 0.1664 0.2638; neighbours 1 O at 1.48 Å, 2 C at 1.78 Å, 1 Ru at 2.27 Å
S ×4 at 0.4362 0.3443 0.3894; neighbours 1 O at 1.48 Å, 2 C at 1.78 Å, 1 Ru at 2.26 Å
S ×4 at 0.1684 0.2536 0.4713; neighbours 1 O at 1.47 Å, 2 C at 1.78 Å, 1 Ru at 2.26 Å
N ×4 at 0.5575 0.1527 0.5381; neighbours 1 N at 1.17 Å, 1 Ru at 2.14 Å
N ×4 at 0.6590 0.0732 0.5567; neighbours 2 N at 1.17 Å
N ×4 at 0.7657 0.9958 0.5775; neighbours 1 N at 1.18 Å, 1 Ru at 2.14 Å
Cl ×4 at 0.5221 0.0811 0.3496; neighbours 1 Ru at 2.43 Å
O ×4 at 0.0335 0.2617 0.1988; neighbours 1 S at 1.48 Å
O ×4 at 0.0088 0.3315 0.4189; neighbours 1 S at 1.47 Å
O ×4 at 0.3508 0.4513 0.4008; neighbours 1 S at 1.48 Å
Volume 344.8 Å³ per formula unit, formation energy -193 kcal/mol

---

Na24Mg10Nb2Si9S9O72
Space group P1 (No. 1), 126 atoms in the conventional cell
Cell: a = 8.898 Å, b = 8.925 Å, c = 21.806 Å, α = 88.48 °, β = 89.74 °, γ = 60.46 °
Na: neighbours 5 to 8 O at 2.20–3.05 Å
Mg: neighbours 4 to 6 O at 1.89–2.51 Å
Nb: neighbours 6 O at 1.80–2.38 Å
Si: neighbours 4 O at 1.58–1.75 Å
S: neighbours 4 O at 1.45–1.50 Å
O: neighbours 0 to 1 Si at 1.58–1.75 Å, 0 to 1 Mg at 1.89–2.51 Å, 1 to 4 Na at 2.20–3.05 Å, 0 to 1 S at 1.45–1.50 Å, 0 to 1 Nb at 1.80–2.38 Å
Volume 1506.0 Å³ per formula unit, formation energy -7199 kcal/mol

---

Ca3Y2N4
Space group P2_1/c (No. 14), 36 atoms in the conventional cell
Cell: a = 5.994 Å, b = 12.124 Å, c = 10.007 Å, β = 119.62 °
Ca ×4 at 0.4925 0.1219 0.3898; neighbours 5 N at 2.30–3.02 Å
Ca ×4 at 0.7311 0.7591 0.4157; neighbours 5 N at 2.40–2.69 Å
Ca ×4 at 0.7111 0.4350 0.3980; neighbours 4 N at 2.40–2.70 Å
Y ×4 at 0.9892 0.5313 0.8143; neighbours 5 N at 2.32–2.68 Å
Y ×4 at 0.9025 0.2733 0.7281; neighbours 4 N at 2.24–2.30 Å
N ×4 at 0.0705 0.4077 0.6521; neighbours 2 Y at 2.24–2.43 Å, 4 Ca at 2.41–2.60 Å
N ×4 at 0.7209 0.6746 0.6614; neighbours 2 Y at 2.30–2.35 Å, 4 Ca at 2.64–2.71 Å
N ×4 at 0.9062 0.3723 0.9199; neighbours 3 Y at 2.25–2.68 Å, 2 Ca at 2.35–2.40 Å
N ×4 at 0.3572 0.6201 0.8497; neighbours 2 Y at 2.30–2.32 Å, 4 Ca at 2.30–3.02 Å
Volume 158.1 Å³ per formula unit, formation energy -222 kcal/mol

---

NdDy3
Space group I4/mmm (No. 139), 8 atoms in the conventional cell
Cell: a = 4.990 Å, c = 9.957 Å
Nd ×2 at 0.5000 0.5000 0.5000; neighbours 12 Dy at 3.52 Å, 4 Nd at 4.99 Å
Dy ×4 at 0.5000 0.0000 0.7500; neighbours 4 Nd at 3.52 Å, 8 Dy at 3.52 Å
Dy ×2 at 0.0000 0.0000 0.5000; neighbours 8 Dy at 3.52 Å, 4 Nd at 3.53 Å
Volume 123.9 Å³ per formula unit, formation energy 2 kcal/mol

---

BaSnH16O11
Space group P2_1/c (No. 14), 232 atoms in the conventional cell
Cell: a = 10.278 Å, b = 8.561 Å, c = 23.441 Å, β = 90.88 °
Ba ×4 at 0.0333 0.5007 0.2834; neighbours 9 O at 2.76–2.96 Å
Ba ×4 at 0.0254 0.7482 0.0361; neighbours 9 O at 2.75–2.93 Å
Sn ×4 at 0.9988 0.3723 0.1244; neighbours 6 O at 2.04–2.06 Å
Sn ×4 at 0.5021 0.3822 0.1179; neighbours 6 O at 2.04–2.07 Å
H ×4 at 0.3881 0.6420 0.1421; neighbours 1 O at 0.96 Å
H ×4 at 0.6137 0.5329 0.0397; neighbours 1 O at 0.97 Å
H ×4 at 0.6099 0.1165 0.0958; neighbours 1 O at 0.96 Å
H ×4 at 0.3572 0.3230 0.0338; neighbours 1 O at 0.97 Å
H ×4 at 0.5992 0.3861 0.2175; neighbours 1 O at 0.96 Å
H ×4 at 0.3887 0.2229 0.1925; neighbours 1 O at 0.97 Å
H ×4 at 0.1881 0.4261 0.0560; neighbours 1 O at 0.97 Å
H ×4 at 0.7853 0.2717 0.0766; neighbours 1 O at 0.97 Å
H ×4 at 0.1983 0.2000 0.1441; neighbours 1 O at 0.98 Å
H ×4 at 0.8124 0.3363 0.1935; neighbours 1 O at 0.97 Å
H ×4 at 0.8002 0.5464 0.1011; neighbours 1 O at 0.98 Å
H ×4 at 0.2166 0.4698 0.1679; neighbours 1 O at 0.97 Å
H ×4 at 0.1322 0.6935 0.1627; neighbours 1 O at 0.99 Å
H ×4 at 0.2141 0.8450 0.1502; neighbours 1 O at 0.97 Å
H ×4 at 0.1334 0.5530 0.4095; neighbours 1 O at 0.99 Å
H ×4 at 0.2219 0.4103 0.3928; neighbours 1 O at 0.97 Å
H ×4 at 0.2171 0.0629 0.0265; neighbours 1 O at 0.98 Å
H ×4 at 0.1170 0.0922 0.0741; neighbours 1 O at 0.99 Å
H ×4 at 0.1279 0.1509 0.3230; neighbours 1 O at 0.99 Å
H ×4 at 0.2281 0.1936 0.2768; neighbours 1 O at 0.97 Å
H ×4 at 0.3411 0.6455 0.2939; neighbours 1 O at 0.98 Å
H ×4 at 0.3482 0.5533 0.2376; neighbours 1 O at 0.98 Å
H ×4 at 0.3396 0.7649 0.9979; neighbours 1 O at 0.98 Å
H ×4 at 0.3320 0.6221 0.0383; neighbours 1 O at 0.98 Å
H ×4 at 0.3485 0.8952 0.0899; neighbours 1 O at 0.97 Å
H ×4 at 0.3720 0.0346 0.1340; neighbours 1 O at 0.99 Å
H ×4 at 0.5335 0.8638 0.1182; neighbours 1 O at 0.98 Å
H ×4 at 0.6195 0.7220 0.0978; neighbours 1 O at 0.99 Å
H ×4 at 0.6104 0.8392 0.2145; neighbours 1 O at 0.97 Å
H ×4 at 0.5399 0.6773 0.2047; neighbours 1 O at 0.98 Å
H ×4 at 0.3903 0.3807 0.4701; neighbours 1 O at 0.98 Å
H ×4 at 0.4609 0.3735 0.5302; neighbours 1 O at 0.98 Å
O ×4 at 0.4236 0.5605 0.1660; neighbours 1 H at 0.96 Å, 1 Sn at 2.07 Å
O ×4 at 0.6292 0.5341 0.0806; neighbours 1 H at 0.97 Å, 1 Sn at 2.05 Å
O ×4 at 0.5891 0.2048 0.0719; neighbours 1 H at 0.96 Å, 1 Sn at 2.07 Å
O ×4 at 0.3743 0.4237 0.0515; neighbours 1 H at 0.97 Å, 1 Sn at 2.05 Å
O ×4 at 0.6323 0.3412 0.1830; neighbours 1 H at 0.96 Å, 1 Sn at 2.04 Å
O ×4 at 0.3730 0.2260 0.1514; neighbours 1 H at 0.97 Å, 1 Sn at 2.05 Å
O ×4 at 0.0942 0.4324 0.0510; neighbours 1 H at 0.97 Å, 1 Sn at 2.06 Å, 2 Ba at 2.82 Å
O ×4 at 0.8759 0.2426 0.0734; neighbours 1 H at 0.97 Å, 1 Sn at 2.05 Å, 1 Ba at 2.78 Å
O ×4 at 0.1067 0.1744 0.1372; neighbours 1 H at 0.98 Å, 1 Sn at 2.04 Å, 1 Ba at 2.80 Å
O ×4 at 0.9054 0.3167 0.1982; neighbours 1 H at 0.97 Å, 1 Sn at 2.05 Å, 2 Ba at 2.81–2.85 Å
O ×4 at 0.8899 0.5700 0.1127; neighbours 1 H at 0.98 Å, 1 Sn at 2.05 Å, 1 Ba at 2.75 Å
O ×4 at 0.1274 0.5013 0.1736; neighbours 1 H at 0.97 Å, 1 Sn at 2.06 Å, 1 Ba at 2.76 Å
O ×4 at 0.1257 0.8049 0.1520; neighbours 2 H at 0.97 Å, 2 Ba at 2.80–2.93 Å
O ×4 at 0.1317 0.4445 0.3951; neighbours 2 H at 0.97 Å, 2 Ba at 2.84 Å
O ×4 at 0.1253 0.0486 0.0350; neighbours 2 H at 0.98–0.99 Å, 2 Ba at 2.77–2.85 Å
O ×4 at 0.1348 0.1931 0.2837; neighbours 2 H at 0.97–0.99 Å, 2 Ba at 2.83 Å
O ×4 at 0.3180 0.5444 0.2767; neighbours 2 H at 0.98 Å, 1 Ba at 2.96 Å
O ×4 at 0.3059 0.7316 0.0347; neighbours 2 H at 0.98 Å, 1 Ba at 2.89 Å
O ×4 at 0.3719 0.9194 0.1293; neighbours 2 H at 0.97–0.99 Å
O ×4 at 0.6182 0.8372 0.1026; neighbours 2 H at 0.98–0.99 Å
O ×4 at 0.5996 0.7349 0.2300; neighbours 2 H at 0.97 Å
O ×4 at 0.3767 0.3905 0.5111; neighbours 2 H at 0.98 Å
Volume 257.8 Å³ per formula unit, formation energy -925 kcal/mol

---

Ta2Te2O9
Space group P2_1/c (No. 14), 52 atoms in the conventional cell
Cell: a = 7.077 Å, b = 7.492 Å, c = 14.633 Å, β = 102.97 °
Ta ×4 at 0.6313 0.5038 0.9004; neighbours 6 O at 1.90–2.10 Å
Ta ×4 at 0.9446 0.7019 0.5667; neighbours 6 O at 1.89–2.03 Å
Te ×4 at 0.5365 0.5655 0.6654; neighbours 3 O at 1.85–1.88 Å
Te ×4 at 0.1267 0.6419 0.8168; neighbours 3 O at 1.86–1.89 Å
O ×4 at 0.3977 0.8368 0.3328; neighbours 1 Te at 1.89 Å, 1 Ta at 2.10 Å
O ×4 at 0.8856 0.9074 0.6440; neighbours 1 Te at 1.86 Å, 1 Ta at 2.01 Å
O ×2 at 0.5000 0.5000 0.0000; neighbours 2 Ta at 1.90 Å
O ×4 at 0.0914 0.5924 0.6893; neighbours 1 Te at 1.86 Å, 1 Ta at 2.03 Å
O ×4 at 0.7946 0.6969 0.9530; neighbours 2 Ta at 1.90–1.92 Å
O ×4 at 0.4731 0.3117 0.8251; neighbours 1 Te at 1.85 Å, 1 Ta at 2.00 Å
O ×2 at 0.0000 0.0000 0.0000; neighbours 2 Ta at 1.89 Å
O ×4 at 0.7104 0.9352 0.0870; neighbours 1 Te at 1.86 Å, 1 Ta at 2.03 Å
O ×4 at 0.1797 0.6745 0.0523; neighbours 2 Ta at 1.91–1.96 Å
O ×4 at 0.7245 0.9558 0.2781; neighbours 1 Te at 1.88 Å, 1 Ta at 2.06 Å
Volume 189.0 Å³ per formula unit, formation energy -654 kcal/mol